## Relaxed crystal structures (calculated, ±0.05 eV per atom)

BaPd2P2
Space group P4/mmm (No. 123), 5 atoms in the conventional cell
Cell: a = 4.236 Å, c = 5.613 Å
Ba ×1 at 0.5000 0.5000 0.0000; neighbours 8 P at 3.39 Å, 8 Pd at 3.52 Å, 4 Ba at 4.24 Å
P ×2 at 0.0000 0.0000 0.7157; neighbours 1 P at 2.42 Å, 4 Pd at 2.44 Å, 4 Ba at 3.39 Å
Pd ×2 at 0.0000 0.5000 0.5000; neighbours 4 P at 2.44 Å, 4 Pd at 3.00 Å, 4 Ba at 3.52 Å
Volume 100.7 Å³ per formula unit, formation energy -4.35 eV per formula unit

---

BaPdP
Space group P2_1/c (No. 14), 12 atoms in the conventional cell
Cell: a = 6.181 Å, b = 7.771 Å, c = 7.844 Å, β = 128.46 °
Ba ×4 at 0.3709 0.4825 0.1831; neighbours 6 Pd at 3.27–3.68 Å, 6 P at 3.28–3.93 Å, 7 Ba at 3.60–5.33 Å
P ×4 at 0.9270 0.1746 0.1388; neighbours 3 Pd at 2.29–2.37 Å, 6 Ba at 3.28–3.93 Å
Pd ×4 at 0.0008 0.3780 0.3804; neighbours 3 P at 2.29–2.37 Å, 1 Pd at 2.67 Å, 6 Ba at 3.27–3.68 Å
Volume 73.8 Å³ per formula unit, formation energy -3.13 eV per formula unit

---

Ba2PdP3
Space group P2_1/c (No. 14), 24 atoms in the conventional cell
Cell: a = 6.395 Å, b = 7.195 Å, c = 12.747 Å, β = 92.26 °
Ba ×4 at 0.3780 0.2554 0.8354; neighbours 9 P at 3.27–3.62 Å, 3 Pd at 3.34–3.52 Å, 8 Ba at 4.01–4.84 Å
Ba ×4 at 0.1674 0.7480 0.9390; neighbours 9 P at 3.26–3.55 Å, 3 Pd at 3.33–3.48 Å, 8 Ba at 4.01–4.84 Å
P ×4 at 0.3142 0.0895 0.0932; neighbours 2 P at 2.16–2.24 Å, 6 Ba at 3.26–3.55 Å
P ×4 at 0.3178 0.3904 0.0929; neighbours 1 P at 2.16 Å, 1 Pd at 2.37 Å, 6 Ba at 3.27–3.48 Å
P ×4 at 0.0995 0.5732 0.6932; neighbours 1 P at 2.24 Å, 2 Pd at 2.36–2.40 Å, 6 Ba at 3.32–3.62 Å
Pd ×4 at 0.1177 0.9008 0.6925; neighbours 3 P at 2.36–2.40 Å, 6 Ba at 3.33–3.52 Å
Volume 146.5 Å³ per formula unit, formation energy -6.19 eV per formula unit

---

Ba3P2S8
Space group P-3m1 (No. 164), 13 atoms in the conventional cell
Cell: a = 6.592 Å, c = 8.618 Å
Ba ×2 at 0.3333 0.6667 0.8697; neighbours 10 S at 3.05–3.35 Å
Ba ×1 at 0.0000 0.0000 0.5000; neighbours 12 S at 3.28–3.81 Å
P ×2 at 0.6667 0.3333 0.7168; neighbours 4 S at 2.01–2.04 Å
S ×6 at 0.8312 0.6625 0.8083; neighbours 1 P at 2.04 Å, 4 Ba at 3.28–3.35 Å
S ×2 at 0.3333 0.6667 0.5160; neighbours 1 P at 2.01 Å, 4 Ba at 3.05–3.81 Å
Volume 324.3 Å³ per formula unit, formation energy -19.70 eV per formula unit

## Relaxed crystal structures (±0.05 eV/atom)

Ba3P2S8
Space group P2_1/c (No. 14), 52 atoms in the conventional cell
Cell: a = 17.241 Å, b = 6.563 Å, c = 11.617 Å, β = 90.09 °
Ba ×4 at 0.0723 0.5122 0.3301; neighbours 10 S at 3.15–3.81 Å
Ba ×4 at 0.7518 0.9524 0.5224; neighbours 10 S at 3.22–3.58 Å
Ba ×4 at 0.5726 0.5068 0.3410; neighbours 10 S at 3.15–3.87 Å
P ×4 at 0.3599 0.5331 0.3382; neighbours 4 S at 2.02–2.05 Å
P ×4 at 0.8603 0.5171 0.3294; neighbours 4 S at 2.02–2.05 Å
S ×4 at 0.0856 0.2634 0.5754; neighbours 1 P at 2.04 Å, 4 Ba at 3.29–3.48 Å
S ×4 at 0.9146 0.9903 0.6728; neighbours 1 P at 2.05 Å, 4 Ba at 3.27–3.31 Å
S ×4 at 0.5921 0.7280 0.5962; neighbours 1 P at 2.05 Å, 4 Ba at 3.24–3.35 Å
S ×4 at 0.4205 0.7288 0.9062; neighbours 1 P at 2.04 Å, 4 Ba at 3.24–3.58 Å
S ×4 at 0.7493 0.8950 0.8027; neighbours 1 P at 2.02 Å, 3 Ba at 3.15–3.42 Å
S ×4 at 0.3818 0.9693 0.6663; neighbours 1 P at 2.03 Å, 4 Ba at 3.22–3.87 Å
S ×4 at 0.8829 0.2539 0.9066; neighbours 1 P at 2.03 Å, 4 Ba at 3.24–3.81 Å
S ×4 at 0.7510 0.0611 0.1073; neighbours 1 P at 2.02 Å, 3 Ba at 3.15–3.51 Å
Volume 328.6 Å³ per formula unit, formation energy -1.523 eV/atom

---

Ba3Sn2P4
Space group P2_1/c (No. 14), 36 atoms in the conventional cell
Cell: a = 7.856 Å, b = 19.206 Å, c = 7.825 Å, β = 112.79 °
Ba ×4 at 0.7960 0.3117 0.4302; neighbours 6 P at 3.21–3.31 Å, 2 Sn at 3.71–3.86 Å, 9 Ba at 4.17–4.95 Å
Ba ×4 at 0.7324 0.9383 0.0471; neighbours 6 P at 3.24–3.39 Å, 5 Sn at 4.06–4.38 Å, 8 Ba at 4.17–5.12 Å
Ba ×4 at 0.6821 0.6951 0.0511; neighbours 6 P at 3.17–3.36 Å, 2 Sn at 3.83–3.88 Å, 9 Ba at 4.17–4.85 Å
Sn ×4 at 0.8532 0.3797 0.9129; neighbours 3 P at 2.50–2.60 Å, 1 Sn at 2.80 Å, 5 Ba at 3.71–4.38 Å
Sn ×4 at 0.2718 0.9941 0.4462; neighbours 3 P at 2.53–2.56 Å, 2 Sn at 2.80–3.36 Å, 4 Ba at 3.88–4.31 Å
P ×4 at 0.0574 0.3102 0.1850; neighbours 1 Sn at 2.50 Å, 5 Ba at 3.17–3.31 Å
P ×4 at 0.0294 0.0714 0.2184; neighbours 2 Sn at 2.53–2.60 Å, 4 Ba at 3.21–3.37 Å
P ×4 at 0.5673 0.1796 0.1981; neighbours 1 Sn at 2.50 Å, 5 Ba at 3.23–3.30 Å
P ×4 at 0.4737 0.9428 0.2895; neighbours 2 Sn at 2.55 Å, 4 Ba at 3.27–3.39 Å
Volume 272.1 Å³ per formula unit, formation energy -0.931 eV/atom